Crystal structures of Na2ZrSi3O10 (calculated, ±2 kcal/mol)

A) P2_12_12_1, 224.1 Å³ per formula unit, relative energy 0.0 kcal/mol; a = 6.973 Å, b = 9.726 Å, c = 13.218 Å
   Na: 5 to 6 O at 2.29–2.86 Å
   Zr: 6 O at 2.07–2.11 Å
   Si: 4 O at 1.59–1.65 Å
   O: 0 to 2 Si at 1.59–1.65 Å, 0 to 1 Zr at 2.07–2.11 Å, 0 to 2 Na at 2.29–2.86 Å

B) P2_12_12_1, 219.6 Å³ per formula unit, relative energy 3.2 kcal/mol; a = 6.867 Å, b = 9.742 Å, c = 13.132 Å
   Na: 6 to 8 O at 2.43–2.96 Å
   Zr: 6 O at 2.04–2.15 Å
   Si: 4 O at 1.60–1.66 Å
   O: 0 to 2 Si at 1.60–1.66 Å, 0 to 1 Zr at 2.04–2.15 Å, 1 to 2 Na at 2.43–2.96 Å

Crystal structures of Na2ZrSi3O11 (±11 kJ/mol)

A) C2/c, 236.9 Å³ per formula unit, relative energy 14.3 kJ/mol; a = 7.323 Å, b = 12.934 Å, c = 10.008 Å, β = 91.3 °
   Na: 8 O at 2.35–2.90 Å
   Zr: 6 O at 2.05–2.12 Å
   Si: 4 O at 1.58–1.65 Å
   O: 0 to 2 Si at 1.58–1.65 Å, 0 to 1 Zr at 2.05–2.12 Å, 1 to 2 Na at 2.35–2.90 Å
B) C2/c, 234.1 Å³ per formula unit, relative energy 63.9 kJ/mol; a = 7.257 Å, b = 12.727 Å, c = 10.141 Å, β = 90.7 °
   Na: 6 O at 2.47–3.01 Å
   Zr: 6 O at 2.05–2.09 Å
   Si: 4 O at 1.58–1.66 Å
   O: 0 to 2 Si at 1.58–1.66 Å, 0 to 2 Na at 2.47–3.01 Å, 0 to 1 Zr at 2.05–2.09 Å
C) Pna2_1, 248.5 Å³ per formula unit, relative energy 0.0 kJ/mol; a = 12.819 Å, b = 6.618 Å, c = 11.717 Å
   Na: 6 O at 2.36–2.76 Å
   Zr: 6 O at 2.07–2.11 Å
   Si: 4 O at 1.60–1.64 Å
   O: 0 to 2 Si at 1.60–1.64 Å, 0 to 1 Zr at 2.07–2.11 Å, 0 to 2 Na at 2.36–2.76 Å

Crystal structures of Na3Ag (±3 kJ/mol)

1) Fm-3m, 106.2 Å³ per formula unit, relative energy 0.7 kJ/mol
   Na: 4 Ag at 3.25 Å, 10 Na at 3.25–3.76 Å
   Na: 8 Na at 3.25 Å, 6 Ag at 3.76 Å
   Ag: 14 Na at 3.25–3.76 Å
2) Fm-3m, 105.6 Å³ per formula unit, relative energy 0.7 kJ/mol
   Na: 10 Na at 3.25–3.75 Å, 4 Ag at 3.25 Å
   Na: 8 Na at 3.25 Å, 6 Ag at 3.75 Å
   Ag: 14 Na at 3.25–3.75 Å
3) P6_3/mmc, 108.6 Å³ per formula unit, relative energy 0.0 kJ/mol
   Na: 8 Na at 3.23–3.59 Å, 4 Ag at 3.28–3.41 Å
   Ag: 12 Na at 3.28–3.41 Å

Crystal structures of Na3Al2P2O8F3 (±3 kcal/mol)

1) Cm, 196.8 Å³ per formula unit, relative energy 1.6 kcal/mol; a = 8.740 Å, b = 10.300 Å, c = 6.178 Å, β = 134.9 °
   Na: 2 to 3 F at 2.35–2.43 Å, 4 O at 2.33–2.51 Å
   Al: 2 F at 1.82–1.84 Å, 4 O at 1.84–1.91 Å
   P: 4 O at 1.51–1.53 Å
   O: 1 P at 1.51–1.53 Å, 1 Al at 1.84–1.91 Å, 0 to 2 Na at 2.33–2.51 Å
   F: 1 to 2 Al at 1.82–1.84 Å, 2 to 3 Na at 2.35–2.43 Å
2) Cmc2_1, 197.4 Å³ per formula unit, relative energy 0.0 kcal/mol; a = 10.319 Å, b = 8.755 Å, c = 8.740 Å
   Na: 4 O at 2.33–2.58 Å, 2 to 3 F at 2.34–2.45 Å
   Al: 2 F at 1.82–1.85 Å, 4 O at 1.84–1.92 Å
   P: 4 O at 1.52 Å
   O: 1 P at 1.52 Å, 1 Al at 1.84–1.92 Å, 1 to 2 Na at 2.33–2.58 Å
   F: 1 to 2 Al at 1.82–1.85 Å, 2 to 3 Na at 2.34–2.45 Å